# Crystal structures (computed, from a machine-learned potential, ±0.05 eV/atom)

### V11FeB8
Space group P2/m (No. 10), 20 atoms in the conventional cell
Cell: a = 5.687 Å, b = 3.017 Å, c = 11.360 Å, β = 90.04 °
V ×2 at 0.6782 0.5000 0.4119; neighbours 6 B at 2.25 Å, 2 Fe at 2.57 Å, 9 V at 2.57–3.02 Å
V ×2 at 0.6786 0.5000 0.9102; neighbours 6 B at 2.27 Å, 11 V at 2.58–3.02 Å
V ×2 at 0.8219 0.5000 0.6595; neighbours 6 B at 2.26 Å, 2 Fe at 2.57 Å, 9 V at 2.58–3.02 Å
V ×2 at 0.8218 0.5000 0.1619; neighbours 6 B at 2.27 Å, 11 V at 2.58–3.02 Å
V ×1 at 0.0000 0.0000 0.0000; neighbours 4 B at 2.30 Å, 10 V at 2.58–3.02 Å
V ×2 at 0.4997 0.0000 0.7487; neighbours 4 B at 2.29–2.31 Å, 10 V at 2.57–3.02 Å
Fe ×1 at 0.0000 0.0000 0.5000; neighbours 4 B at 2.27–2.30 Å, 8 V at 2.57 Å, 2 Fe at 3.02 Å
B ×2 at 0.1103 0.0000 0.6920; neighbours 1 B at 1.79 Å, 7 V at 2.26–2.31 Å, 1 Fe at 2.27 Å
B ×2 at 0.1112 0.0000 0.1961; neighbours 1 B at 1.79 Å, 8 V at 2.26–2.32 Å
B ×2 at 0.3882 0.0000 0.4447; neighbours 1 B at 1.79 Å, 7 V at 2.25–2.29 Å, 1 Fe at 2.30 Å
B ×2 at 0.3890 0.0000 0.9443; neighbours 1 B at 1.79 Å, 8 V at 2.27–2.31 Å
Volume 194.9 Å³ per formula unit, formation energy -0.684 eV/atom

### WFeB
Space group Pnma (No. 62), 12 atoms in the conventional cell
Cell: a = 5.830 Å, b = 3.147 Å, c = 6.793 Å
Fe ×4 at 0.1421 0.7500 0.9426; neighbours 4 B at 2.12–2.27 Å, 4 Fe at 2.41–3.15 Å, 6 W at 2.59–2.75 Å
B ×4 at 0.2635 0.7500 0.6355; neighbours 4 Fe at 2.12–2.27 Å, 5 W at 2.34–2.49 Å
W ×4 at 0.0302 0.7500 0.3278; neighbours 5 B at 2.34–2.49 Å, 6 Fe at 2.59–2.75 Å, 6 W at 2.84–3.15 Å
Volume 31.2 Å³ per formula unit, formation energy -0.309 eV/atom

### WFe22B6
Space group F-43m (No. 216), 116 atoms in the conventional cell
Cell: a = 10.606 Å
Fe ×4 at 0.5000 0.5000 0.5000; neighbours 12 Fe at 2.57 Å
Fe ×48 at 0.1715 0.5003 0.1715; neighbours 2 B at 2.13 Å, 11 Fe at 2.36–2.90 Å, 1 W at 2.90 Å
Fe ×16 at 0.8819 0.8819 0.8819; neighbours 3 B at 2.10 Å, 13 Fe at 2.42–3.54 Å
Fe ×16 at 0.1172 0.6172 0.6172; neighbours 3 B at 2.10 Å, 1 W at 2.44 Å, 12 Fe at 2.50–3.52 Å
Fe ×4 at 0.2500 0.7500 0.2500; neighbours 16 Fe at 2.42–2.90 Å
B ×24 at 0.0000 0.7753 0.0000; neighbours 8 Fe at 2.10–2.13 Å
W ×4 at 0.7500 0.7500 0.2500; neighbours 16 Fe at 2.44–2.90 Å
Volume 298.2 Å³ per formula unit, formation energy -0.119 eV/atom

### Y4Fe3B6
Space group R-3m (No. 166), 39 atoms in the conventional cell
Cell: a = 5.326 Å, c = 21.975 Å
Y ×6 at 0.6667 0.3333 0.0783; neighbours 6 B at 2.63 Å, 7 Y at 3.08–4.62 Å, 7 Fe at 3.13–3.52 Å
Y ×6 at 0.3333 0.6667 0.2548; neighbours 6 B at 2.62 Å, 8 Y at 3.08–4.62 Å, 6 Fe at 3.17–3.53 Å
Fe ×3 at 0.6667 0.3333 0.3333; neighbours 2 Fe at 2.48 Å, 12 Y at 3.52 Å
Fe ×6 at 0.6667 0.3333 0.2206; neighbours 6 B at 2.14 Å, 1 Fe at 2.48 Å, 7 Y at 3.13–3.17 Å
B ×18 at 0.6654 0.6667 0.1667; neighbours 3 B at 1.77–1.79 Å, 2 Fe at 2.14 Å, 4 Y at 2.62 Å
Volume 180.0 Å³ per formula unit, formation energy -0.397 eV/atom

### Y2Fe14B
Space group P4_2/mnm (No. 136), 68 atoms in the conventional cell
Cell: a = 8.702 Å, c = 11.952 Å
Y ×4 at 0.2314 0.7686 0.0000; neighbours 16 Fe at 3.00–3.18 Å, 2 B at 3.24 Å, 2 Y at 3.75 Å
Y ×4 at 0.3556 0.3556 0.0000; neighbours 1 B at 2.83 Å, 16 Fe at 3.03–3.34 Å, 3 Y at 3.56–3.75 Å
Fe ×16 at 0.6412 0.9632 0.3257; neighbours 10 Fe at 2.35–2.63 Å, 2 Y at 3.00–3.21 Å
Fe ×16 at 0.5661 0.2247 0.3721; neighbours 1 B at 2.07 Å, 10 Fe at 2.43–3.06 Å, 2 Y at 3.03 Å
Fe ×8 at 0.0975 0.0975 0.6999; neighbours 9 Fe at 2.35–2.76 Å, 3 Y at 3.18–3.21 Å
Fe ×8 at 0.3174 0.3174 0.7459; neighbours 12 Fe at 2.61–2.76 Å, 2 Y at 3.00–3.07 Å
Fe ×4 at 0.5000 0.5000 0.6159; neighbours 2 B at 2.08 Å, 9 Fe at 2.47–2.77 Å, 2 Y at 3.17 Å
Fe ×4 at 0.0000 0.5000 0.0000; neighbours 8 Fe at 2.44–2.55 Å, 4 Y at 3.09–3.34 Å
B ×4 at 0.1256 0.1256 0.0000; neighbours 6 Fe at 2.07 Å, 3 Y at 2.83–3.24 Å
Volume 226.3 Å³ per formula unit, formation energy -0.075 eV/atom

### Y2FeB
Space group R3m (No. 160), 12 atoms in the conventional cell
Cell: a = 3.615 Å, c = 21.029 Å
Y ×3 at 0.6667 0.3333 0.1192; neighbours 3 B at 2.80 Å, 3 Fe at 2.81 Å, 10 Y at 3.62–3.88 Å
Y ×3 at 0.6667 0.3333 0.2971; neighbours 3 Fe at 2.80 Å, 3 B at 2.80 Å, 10 Y at 3.62–3.88 Å
Fe ×3 at 0.3333 0.6667 0.2085; neighbours 3 B at 2.09 Å, 6 Y at 2.80 Å
B ×3 at 0.0000 0.0000 0.2082; neighbours 3 Fe at 2.09 Å, 6 Y at 2.80 Å
Volume 79.3 Å³ per formula unit, formation energy -0.193 eV/atom

### Ga3B
Space group Cmmm (No. 65), 8 atoms in the conventional cell
Cell: a = 4.288 Å, b = 8.451 Å, c = 3.467 Å
Ga ×4 at 0.0000 0.1651 0.0000; neighbours 2 B at 2.23 Å, 3 Ga at 2.58–2.79 Å
Ga ×2 at 0.0000 0.5000 0.5000; neighbours 2 B at 2.14 Å
B ×2 at 0.5000 0.5000 0.5000; neighbours 6 Ga at 2.14–2.23 Å
Volume 62.8 Å³ per formula unit, formation energy 0.287 eV/atom

### GaBH6
Space group C2/c (No. 15), 96 atoms in the conventional cell
Cell: a = 13.514 Å, b = 8.775 Å, c = 9.912 Å, β = 125.75 °
Ga ×4 at 0.0000 0.6871 0.7500; neighbours 6 H at 1.53–2.27 Å, 2 B at 2.43 Å
Ga ×8 at 0.8094 0.8844 0.2133; neighbours 5 H at 1.53–2.27 Å, 2 B at 2.43–2.46 Å
B ×4 at 0.0000 0.8289 0.2500; neighbours 4 H at 1.21–1.24 Å, 2 Ga at 2.43 Å
B ×8 at 0.6522 0.0665 0.0135; neighbours 4 H at 1.20–1.25 Å, 2 Ga at 2.43–2.46 Å
H ×8 at 0.9157 0.9182 0.1547; neighbours 1 B at 1.24 Å, 1 Ga at 1.86 Å
H ×8 at 0.9866 0.7519 0.3392; neighbours 1 B at 1.21 Å, 1 Ga at 2.27 Å
H ×8 at 0.0754 0.5131 0.8727; neighbours 1 B at 1.25 Å, 1 Ga at 1.84 Å
H ×8 at 0.3596 0.5235 0.8720; neighbours 1 Ga at 1.53 Å
H ×8 at 0.7397 0.2627 0.6295; neighbours 1 Ga at 1.53 Å
H ×8 at 0.4185 0.7492 0.2972; neighbours 1 Ga at 1.53 Å
H ×8 at 0.6595 0.7965 0.5225; neighbours 1 B at 1.21 Å, 1 Ga at 2.27 Å
H ×8 at 0.6277 0.9867 0.6027; neighbours 1 B at 1.20 Å
H ×8 at 0.7486 0.9769 0.5373; neighbours 1 B at 1.24 Å, 1 Ga at 1.88 Å
Volume 79.5 Å³ per formula unit, formation energy 0.043 eV/atom